# Polymorphs of SrZn2 (calculated, from a machine-learned potential, ±0.5 kcal/mol)

A) P6_3/mmc, 67.9 Å³ per formula unit, energy above the lowest 3.0 kcal/mol; a = 5.880 Å, c = 9.071 Å
   Sr (0.333, 0.667, 0.446): 12 Zn at 3.28–3.44 Å, 4 Sr at 3.53–3.56 Å
   Zn (0.158, 0.317, 0.750): 4 Zn at 2.78 Å, 6 Sr at 3.28–3.44 Å
   Zn (0.000, 0.000, 0.000): 6 Zn at 2.78 Å, 6 Sr at 3.43 Å

B) Imma, 71.7 Å³ per formula unit, energy above the lowest 0.0 kcal/mol; a = 4.748 Å, b = 7.754 Å, c = 7.790 Å
   Sr (0.000, 0.750, 0.051): 12 Zn at 3.24–3.52 Å, 6 Sr at 3.91–4.75 Å
   Zn (0.000, 0.565, 0.665): 4 Zn at 2.72–2.87 Å, 6 Sr at 3.24–3.52 Å

---

# Polymorphs of SrZn5 (±4 kJ/mol)

a) Pnma, 115.2 Å³ per formula unit, relative energy 0.0 kJ/mol; a = 13.110 Å, b = 5.248 Å, c = 6.695 Å
   Sr (0.911, 0.250, 0.145): 19 Zn at 3.27–3.96 Å, 2 Sr at 4.01 Å
   Zn (0.521, 0.250, 0.905): 7 Zn at 2.55–2.97 Å, 4 Sr at 3.27–3.96 Å
   Zn (0.214, 0.250, 0.659): 8 Zn at 2.57–2.92 Å, 3 Sr at 3.28–3.37 Å
   Zn (0.207, 0.250, 0.043): 7 Zn at 2.56–2.92 Å, 4 Sr at 3.30–3.94 Å
   Zn (0.357, 0.000, 0.845): 8 Zn at 2.55–2.71 Å, 4 Sr at 3.57–3.75 Å
b) P6/mmm, 112.0 Å³ per formula unit, relative energy 4.7 kJ/mol; a = 5.514 Å, c = 4.253 Å
   Sr (0.000, 0.000, 0.000): 18 Zn at 3.18–3.48 Å, 2 Sr at 4.25 Å
   Zn (0.667, 0.333, 0.000): 6 Zn at 2.66 Å, 3 Sr at 3.18 Å
   Zn (0.500, 0.000, 0.500): 8 Zn at 2.66–2.76 Å, 4 Sr at 3.48 Å

---

# Polymorphs of SrZnSi (±1.9 kJ/mol)

A) P6_3/mmc, 70.9 Å³ per formula unit, energy above the lowest 0.0 kJ/mol; a = 4.301 Å, c = 8.846 Å
   Sr (0.000, 0.000, 0.500): 6 Zn at 3.33 Å, 6 Si at 3.33 Å, 8 Sr at 4.30–4.42 Å
   Zn (0.333, 0.667, 0.250): 3 Si at 2.48 Å, 6 Sr at 3.33 Å
   Si (0.667, 0.333, 0.250): 3 Zn at 2.48 Å, 6 Sr at 3.33 Å
B) P-6m2, 71.7 Å³ per formula unit, energy above the lowest 10.5 kJ/mol; a = 4.245 Å, c = 4.592 Å
   Sr (0.333, 0.667, 0.500): 6 Zn at 3.36 Å, 6 Si at 3.36 Å, 8 Sr at 4.25–4.59 Å
   Zn (0.000, 0.000, 0.000): 3 Si at 2.45 Å, 6 Sr at 3.36 Å
   Si (0.667, 0.333, 0.000): 3 Zn at 2.45 Å, 6 Sr at 3.36 Å

---

# Polymorphs of SrZr2SnO6 (±7 meV/atom)

a) Amm2, 139.8 Å³ per formula unit, relative energy 0 meV/atom; a = 4.117 Å, b = 8.178 Å, c = 8.304 Å
   Sr (0.000, 0.500, 0.020): 10 O at 2.64–2.95 Å
   Zr (0.500, 0.753, 0.761): 6 O at 1.99–2.24 Å
   Sn (0.000, 0.500, 0.561): 4 O at 2.24–2.31 Å
   O (0.000, 0.711, 0.732): 2 Zr at 2.10 Å, 1 Sn at 2.24 Å, 2 Sr at 2.94 Å
   O (0.500, 0.701, 0.995): 2 Zr at 1.99–2.24 Å, 2 Sr at 2.64 Å
   O (0.500, 0.500, 0.256): 2 Zr at 2.02 Å, 2 Sr at 2.84 Å
   O (0.500, 0.500, 0.687): 2 Zr at 2.16 Å, 2 Sn at 2.31 Å

b) P4/mmm, 140.6 Å³ per formula unit, relative energy 110 meV/atom; a = 4.126 Å, c = 8.259 Å
   Sr (0.500, 0.500, 0.500): 12 O at 2.90–2.92 Å
   Zr (0.000, 0.000, 0.750): 6 O at 2.06 Å
   Sn (0.500, 0.500, 0.000): 4 O at 2.92 Å
   O (0.500, 0.000, 0.746): 2 Zr at 2.06 Å, 2 Sr at 2.90 Å
   O (0.000, 0.000, 0.500): 2 Zr at 2.06 Å, 4 Sr at 2.92 Å
   O (0.000, 0.000, 0.000): 2 Zr at 2.07 Å, 4 Sn at 2.92 Å

---

# Polymorphs of SrZrN2

1) P4/nmm, 67.4 Å³ per formula unit, relative energy 27 meV/atom; a = 4.039 Å, c = 8.258 Å; origin choice 2
   Sr (0.750, 0.750, 0.144): 5 N at 2.53–2.86 Å
   Zr (0.750, 0.750, 0.595): 5 N at 2.01–2.17 Å
   N (0.750, 0.250, 0.500): 4 Zr at 2.17 Å
   N (0.750, 0.750, 0.837): 1 Zr at 2.01 Å, 5 Sr at 2.53–2.86 Å
2) R-3m, 57.6 Å³ per formula unit, relative energy 0 meV/atom; a = 3.360 Å, c = 17.675 Å
   Sr (0.000, 0.000, 0.000): 6 N at 2.62 Å
   Zr (0.333, 0.667, 0.167): 6 N at 2.27 Å
   N (0.667, 0.333, 0.100): 3 Zr at 2.27 Å, 3 Sr at 2.62 Å

---

# Polymorphs of SrZrO3 (±3 kJ/mol)

A) P4/mbm, 68.8 Å³ per formula unit, relative energy 8.0 kJ/mol
   Sr: 12 O at 2.61–3.25 Å
   Zr: 6 O at 2.08 Å
   O: 2 Zr at 2.08 Å, 4 Sr at 2.87 Å
   O: 2 Zr at 2.08 Å, 4 Sr at 2.61–3.25 Å
B) Pnma, 68.5 Å³ per formula unit, relative energy 0.0 kJ/mol
   Sr: 10 O at 2.51–3.29 Å
   Zr: 6 O at 2.09 Å
   O: 2 Zr at 2.09 Å, 3 Sr at 2.54–2.89 Å
   O: 2 Zr at 2.09 Å, 4 Sr at 2.51–3.29 Å
C) Pm-3m, 70.3 Å³ per formula unit, relative energy 24.8 kJ/mol
   Sr: 12 O at 2.92 Å
   Zr: 6 O at 2.06 Å
   O: 2 Zr at 2.06 Å, 4 Sr at 2.92 Å